## Reactions of CuO with oxides of the alkali metals (calculated, machine-learned potential, ±0.08 eV)

| element | reaction | reaction energy per formula unit formed (eV) | change in volume (%) |
| --- | --- | --- | --- |
| Li | Li2O + CuO = Li2CuO2 | -0.28 | 7.8 |
| Na | Na2O + CuO = Na2CuO2 | -0.51 | -3.3 |
| K | K2O + CuO = K2CuO2 | -0.22 | 56.0 |
| Cs | Cs2O + CuO = Cs2CuO2 | -0.28 | 46.0 |